# Na–Te compounds (calculated, machine-learned potential, ±0.7 kcal/mol per atom of the compound)

compound: Na2Te, NaTe, NaTe3
Te per Na: 0.50, 1.00, 3.00
formation energy per Na (kcal/mol): -38, -39, -42
formation energy per Te (kcal/mol): -77, -39, -14

NaTe + 2 Te → NaTe3: -3 ± 4 kcal/mol, or -2 per Te